Relaxed crystal structures (computed, machine-learned potential, ±0.05 eV per atom)

ScPd2Zn
Space group Fm-3m (No. 225), 16 atoms in the conventional cell
Cell: a = 6.292 Å
Sc ×4; neighbours 8 Pd at 2.72 Å, 6 Zn at 3.15 Å
Zn ×4; neighbours 8 Pd at 2.72 Å, 6 Sc at 3.15 Å
Pd ×8; neighbours 4 Zn at 2.72 Å, 4 Sc at 2.72 Å, 6 Pd at 3.15 Å
Volume 62.3 Å³ per formula unit, formation energy -3.33 eV per formula unit

ScPdZn
Space group Cmcm (No. 63), 12 atoms in the conventional cell
Cell: a = 4.276 Å, b = 9.071 Å, c = 5.247 Å
Sc ×4; neighbours 5 Pd at 2.75–2.81 Å, 6 Zn at 2.97–3.13 Å, 4 Sc at 3.47 Å
Zn ×4; neighbours 2 Zn at 2.62 Å, 4 Pd at 2.66 Å, 6 Sc at 2.97–3.13 Å
Pd ×4; neighbours 4 Zn at 2.66 Å, 5 Sc at 2.75–2.81 Å, 2 Pd at 3.16 Å
Volume 50.9 Å³ per formula unit, formation energy -2.20 eV per formula unit

PdSe
Space group P4_2/mbc (No. 135), 48 atoms in the conventional cell
Cell: a = 11.542 Å, c = 6.986 Å
Pd ×8; neighbours 4 Se at 2.40–2.44 Å
Pd ×8; neighbours 4 Se at 2.44–2.46 Å
Pd ×8; neighbours 4 Se at 2.42 Å
Se ×16; neighbours 4 Pd at 2.44–2.46 Å
Se ×8; neighbours 4 Pd at 2.40–2.42 Å
Volume 38.8 Å³ per formula unit, formation energy -0.78 eV per formula unit

Pd17Se15
Space group Pm-3m (No. 221), 64 atoms in the conventional cell
Cell: a = 10.567 Å
Pd ×24; neighbours 4 Se at 2.42–2.50 Å
Pd ×3; neighbours 4 Se at 2.53 Å
Pd ×1; neighbours 6 Se at 2.54 Å
Pd ×6; neighbours 4 Se at 2.43 Å
Se ×6; neighbours 5 Pd at 2.50–2.54 Å
Se ×12; neighbours 5 Pd at 2.49–2.53 Å
Se ×12; neighbours 4 Pd at 2.42 Å
Volume 589.9 Å³ per formula unit, formation energy -11.78 eV per formula unit